Crystal structure (computed, machine-learned potential, ±0.7 kcal/mol per atom)

CsCoPO4
Space group P2_1/c (No. 14), 56 atoms in the conventional cell
Cell: a = 9.230 Å, b = 5.453 Å, c = 18.290 Å, β = 90.35 °
Cs ×4 at 0.7063 0.7438 0.0039; neighbours 13 O at 3.06–3.99 Å
Cs ×4 at 0.1890 0.2131 0.2501; neighbours 10 O at 2.99–3.69 Å
Co ×4 at 0.0832 0.7547 0.0887; neighbours 4 O at 1.94–1.96 Å
Co ×4 at 0.5904 0.2075 0.1669; neighbours 4 O at 1.95–1.96 Å
P ×4 at 0.9182 0.2531 0.0970; neighbours 4 O at 1.52–1.54 Å
P ×4 at 0.5937 0.2088 0.3463; neighbours 4 O at 1.54 Å
O ×4 at 0.0490 0.7521 0.9842; neighbours 1 P at 1.52 Å, 1 Co at 1.94 Å, 3 Cs at 3.19–3.56 Å
O ×4 at 0.2431 0.6940 0.8910; neighbours 1 P at 1.53 Å, 1 Co at 1.95 Å, 3 Cs at 3.10–3.65 Å
O ×4 at 0.9900 0.5449 0.8659; neighbours 1 P at 1.54 Å, 1 Co at 1.95 Å, 4 Cs at 2.99–3.99 Å
O ×4 at 0.0407 0.5056 0.3675; neighbours 1 P at 1.54 Å, 1 Co at 1.96 Å, 3 Cs at 3.01–3.60 Å
O ×4 at 0.6538 0.2326 0.2685; neighbours 1 P at 1.54 Å, 1 Co at 1.95 Å, 2 Cs at 3.02–3.20 Å
O ×4 at 0.2916 0.6994 0.5989; neighbours 1 P at 1.54 Å, 1 Co at 1.95 Å, 3 Cs at 3.12–3.69 Å
O ×4 at 0.4556 0.3638 0.3552; neighbours 1 P at 1.54 Å, 1 Co at 1.96 Å, 2 Cs at 3.06–3.22 Å
O ×4 at 0.5603 0.9385 0.3635; neighbours 1 P at 1.54 Å, 1 Co at 1.95 Å, 3 Cs at 3.06–3.85 Å
Volume 115.1 Å³ per formula unit, formation energy -370 kcal/mol

Crystal structures (±3 kJ/mol per atom)

### Y5Mo2O12
Space group C2/m (No. 12), 38 atoms in the conventional cell
Cell: a = 12.208 Å, b = 5.693 Å, c = 7.471 Å, β = 108.03 °
Y ×2 at 0.0000 0.5000 0.5000; neighbours 6 O at 2.21–2.30 Å
Y ×4 at 0.1849 0.0000 0.8227; neighbours 7 O at 2.26–2.46 Å
Y ×4 at 0.3062 0.5000 0.6396; neighbours 7 O at 2.27–2.43 Å
Mo ×4 at 0.0000 0.7177 0.0000; neighbours 6 O at 1.91–2.11 Å, 1 Mo at 2.48 Å
O ×4 at 0.4990 0.5000 0.8175; neighbours 2 Mo at 2.11 Å, 2 Y at 2.26–2.32 Å
O ×4 at 0.0001 0.5000 0.2043; neighbours 2 Mo at 1.97 Å, 1 Y at 2.21 Å
O ×8 at 0.3451 0.2519 0.4246; neighbours 4 Y at 2.26–2.30 Å
O ×8 at 0.1633 0.2440 0.0817; neighbours 1 Mo at 1.91 Å, 3 Y at 2.29–2.46 Å
Volume 246.9 Å³ per formula unit, formation energy −6225 kJ/mol

---

### Pr11C11Cl7
Space group P2_1/c (No. 14), 116 atoms in the conventional cell
Cell: a = 7.556 Å, b = 45.807 Å, c = 6.735 Å, β = 104.54 °
Pr ×4 at 0.6139 0.0491 0.8733; neighbours 6 C at 2.56–2.77 Å, 3 Cl at 2.90–3.23 Å
Pr ×4 at 0.6097 0.0889 0.3700; neighbours 6 C at 2.57–2.73 Å, 3 Cl at 2.88–3.24 Å
Pr ×4 at 0.7554 0.1780 0.3554; neighbours 5 C at 2.38–2.88 Å, 3 Cl at 2.98–3.15 Å
Pr ×4 at 0.2298 0.0403 0.1405; neighbours 4 C at 2.39–2.67 Å, 4 Cl at 2.99–3.79 Å
Pr ×4 at 0.6920 0.0023 0.3724; neighbours 5 C at 2.38–2.84 Å, 3 Cl at 2.91–3.15 Å
Pr ×4 at 0.2985 0.1407 0.1224; neighbours 5 C at 2.38–2.89 Å, 3 Cl at 3.00–3.14 Å
Pr ×4 at 0.4479 0.2301 0.1097; neighbours 6 C at 2.57–2.74 Å, 3 Cl at 2.90–3.25 Å
Pr ×4 at 0.3711 0.1843 0.6151; neighbours 5 C at 2.39–2.71 Å, 3 Cl at 2.87–3.14 Å
Pr ×4 at 0.6827 0.1349 0.8639; neighbours 5 C at 2.39–2.70 Å, 3 Cl at 2.85–3.14 Å
Pr ×4 at 0.2256 0.0960 0.6342; neighbours 4 C at 2.38–2.68 Å, 4 Cl at 2.96–3.66 Å
Pr ×4 at 0.8315 0.2220 0.8444; neighbours 4 C at 2.38–2.68 Å, 4 Cl at 2.96–3.71 Å
C ×4 at 0.6246 0.1907 0.9587; neighbours 1 C at 1.35 Å, 5 Pr at 2.38–2.70 Å
C ×4 at 0.4940 0.0361 0.4773; neighbours 1 C at 1.35 Å, 5 Pr at 2.38–2.73 Å
C ×4 at 0.4289 0.1282 0.5202; neighbours 1 C at 1.35 Å, 5 Pr at 2.39–2.71 Å
C ×4 at 0.4843 0.1015 0.9737; neighbours 1 C at 1.35 Å, 5 Pr at 2.39–2.74 Å
C ×4 at 0.5015 0.1736 0.0174; neighbours 1 C at 1.35 Å, 5 Pr at 2.38–2.72 Å
C ×4 at 0.3743 0.0812 0.0254; neighbours 1 C at 1.35 Å, 5 Pr at 2.39–2.89 Å
C ×4 at 0.5717 0.2173 0.5049; neighbours 1 C at 1.35 Å, 5 Pr at 2.39–2.74 Å
C ×4 at 0.6834 0.2626 0.9543; neighbours 1 C at 1.35 Å, 5 Pr at 2.38–2.88 Å
C ×4 at 0.4389 0.0084 0.0295; neighbours 1 C at 1.34 Å, 5 Pr at 2.40–2.77 Å
C ×4 at 0.3804 0.0561 0.5276; neighbours 1 C at 1.35 Å, 5 Pr at 2.38–2.84 Å
C ×4 at 0.5512 0.1454 0.4612; neighbours 1 C at 1.35 Å, 5 Pr at 2.38–2.72 Å
Cl ×4 at 0.8865 0.0527 0.2686; neighbours 5 Pr at 2.88–3.66 Å
Cl ×4 at 0.8844 0.0867 0.7661; neighbours 5 Pr at 2.85–3.79 Å
Cl ×4 at 0.1714 0.2332 0.7140; neighbours 5 Pr at 2.87–3.71 Å
Cl ×4 at 0.0264 0.1599 0.7398; neighbours 6 Pr at 2.99–3.45 Å
Cl ×4 at 0.1103 0.1947 0.2161; neighbours 5 Pr at 2.95–3.25 Å
Cl ×4 at 0.9451 0.1246 0.2637; neighbours 5 Pr at 2.95–3.24 Å
Cl ×4 at 0.9532 0.0159 0.7620; neighbours 5 Pr at 2.93–3.23 Å
Volume 564.1 Å³ per formula unit, formation energy −3379 kJ/mol